Polymorphs of Ni2ZnSi (computed, machine-learned potential, ±0.6 kcal/mol)

a) P4/mmm, 45.8 Å³ per formula unit, energy above the lowest 0.0 kcal/mol
   Zn: 8 Ni at 2.59 Å, 4 Zn at 2.75 Å
   Si: 8 Ni at 2.35 Å
   Ni: 4 Si at 2.35 Å, 4 Zn at 2.59 Å, 5 Ni at 2.63–2.75 Å

b) Fm-3m, 45.3 Å³ per formula unit, energy above the lowest 1.8 kcal/mol
   Zn: 8 Ni at 2.45 Å, 6 Si at 2.83 Å
   Si: 8 Ni at 2.45 Å, 6 Zn at 2.83 Å
   Ni: 4 Si at 2.45 Å, 4 Zn at 2.45 Å, 6 Ni at 2.83 Å

* * *

Polymorphs of MgZn2Ni3O8 (±7 meV/atom)

A) P1, 139.6 Å³ per formula unit, relative energy 63 meV/atom
   Mg: 5 O at 1.92–2.05 Å
   Zn: 4 to 6 O at 1.89–2.29 Å
   Ni: 6 O at 1.82–2.17 Å
   O: 2 to 3 Ni at 1.82–2.17 Å, 1 to 2 Zn at 1.89–2.29 Å, 0 to 1 Mg at 1.92–2.05 Å
B) C2/m, 146.4 Å³ per formula unit, relative energy 5 meV/atom
   Mg: 6 O at 2.00–2.03 Å
   Zn: 3 O at 1.87–1.95 Å
   Ni: 6 O at 1.88–2.10 Å
   O: 0 to 1 Zn at 1.87–1.95 Å, 2 to 3 Ni at 1.88–2.10 Å, 0 to 1 Mg at 2.00–2.03 Å
C) P1, 136.4 Å³ per formula unit, relative energy 0 meV/atom
   Mg: 6 O at 2.01–2.11 Å
   Zn: 4 O at 1.92–2.09 Å
   Ni: 6 O at 1.85–2.14 Å
   O: 2 to 3 Ni at 1.85–2.14 Å, 0 to 2 Zn at 1.92–2.09 Å, 0 to 1 Mg at 2.01–2.11 Å

* * *

Polymorphs of MgZn2Ni4S8

1) Imm2, 252.9 Å³ per formula unit, relative energy 30 meV/atom; a = 6.535 Å, b = 6.744 Å, c = 11.474 Å
   Mg: 4 S at 2.34–2.47 Å
   Zn: 4 S at 2.32–2.40 Å
   Ni: 5 to 6 S at 2.20–2.63 Å
   S: 2 to 3 Ni at 2.20–2.63 Å, 0 to 1 Mg at 2.34–2.47 Å, 1 Zn at 2.32–2.40 Å

2) R-3m, 245.2 Å³ per formula unit, relative energy 0 meV/atom; a = 6.868 Å, c = 18.008 Å
   Mg: 6 S at 2.55 Å
   Zn: 4 S at 2.25–2.41 Å
   Ni: 6 S at 2.26–2.43 Å
   S: 1 Zn at 2.25–2.41 Å, 3 Ni at 2.26–2.43 Å, 0 to 1 Mg at 2.55 Å

3) C2, 276.0 Å³ per formula unit, relative energy 111 meV/atom; a = 9.290 Å, b = 9.293 Å, c = 7.882 Å, β = 125.8 °
   Mg: 4 S at 2.35 Å
   Zn: 4 S at 2.27–2.55 Å
   Ni: 5 S at 2.22–2.45 Å
   S: 2 to 3 Ni at 2.22–2.45 Å, 1 Zn at 2.27–2.55 Å, 0 to 1 Mg at 2.35 Å

* * *

Polymorphs of ZnNi4O5 (±6 kJ/mol)

a) Immm, 91.4 Å³ per formula unit, relative energy 1.0 kJ/mol
   Zn: 6 O at 2.09–2.12 Å
   Ni: 6 O at 2.08–2.10 Å
   Ni: 6 O at 2.07–2.09 Å
   O: 6 Ni at 2.08 Å
   O: 4 Ni at 2.07–2.09 Å, 2 Zn at 2.12 Å
   O: 2 Zn at 2.09 Å, 4 Ni at 2.10 Å

b) I4/m, 91.4 Å³ per formula unit, relative energy 0.2 kJ/mol
   Zn: 6 O at 2.09–2.12 Å
   Ni: 6 O at 2.07–2.10 Å
   O: 2 Zn at 2.09 Å, 4 Ni at 2.10 Å
   O: 5 Ni at 2.07–2.09 Å, 1 Zn at 2.12 Å

c) C2/m, 91.4 Å³ per formula unit, relative energy 0.0 kJ/mol
   Zn: 6 O at 2.11 Å
   Ni: 6 O at 2.07–2.09 Å
   Ni: 6 O at 2.07–2.10 Å
   O: 6 Ni at 2.09 Å
   O: 4 Ni at 2.07–2.10 Å, 2 Zn at 2.11 Å
   O: 5 Ni at 2.07–2.09 Å, 1 Zn at 2.11 Å

d) R-3m, 91.4 Å³ per formula unit, relative energy 1.5 kJ/mol
   Zn: 6 O at 2.11 Å
   Ni: 6 O at 2.08 Å
   Ni: 6 O at 2.08 Å
   O: 3 Ni at 2.08 Å, 3 Zn at 2.11 Å
   O: 6 Ni at 2.08 Å
   O: 6 Ni at 2.09 Å

* * *

Crystal structure (±0.7 kcal/mol per atom)

### BaZnNiF7
Space group P2_1/c (No. 14), 40 atoms in the conventional cell
Cell: a = 5.458 Å, b = 9.825 Å, c = 9.347 Å, β = 92.17 °
Ba ×4 at 0.7411 0.3153 0.4989; neighbours 12 F at 2.61–3.07 Å
Zn ×4 at 0.2980 0.4002 0.1905; neighbours 5 F at 1.90–2.10 Å
Ni ×4 at 0.8037 0.6135 0.1867; neighbours 6 F at 1.77–2.00 Å
F ×4 at 0.9019 0.4427 0.8770; neighbours 1 Ni at 1.82 Å, 1 Zn at 1.98 Å, 1 Ba at 2.93 Å
F ×4 at 0.6294 0.0538 0.6272; neighbours 1 Ni at 1.97 Å, 1 Zn at 1.98 Å, 1 Ba at 2.91 Å
F ×4 at 0.5293 0.7000 0.2498; neighbours 1 Ni at 1.84 Å, 2 Ba at 2.83–2.93 Å
F ×4 at 0.1234 0.4540 0.6416; neighbours 1 Ni at 1.77 Å, 2 Ba at 2.73–2.79 Å
F ×4 at 0.7455 0.8100 0.5121; neighbours 1 Ni at 1.81 Å, 1 Zn at 2.10 Å, 2 Ba at 2.93–3.07 Å
F ×4 at 0.9838 0.7810 0.2527; neighbours 1 Ni at 2.00 Å, 1 Zn at 2.02 Å, 2 Ba at 2.86–2.88 Å
F ×4 at 0.6262 0.9541 0.1175; neighbours 1 Zn at 1.90 Å, 2 Ba at 2.61–2.63 Å
Volume 125.2 Å³ per formula unit, formation energy -648 kcal/mol

* * *

Polymorphs of ZnNiFe4O8 (±9 kJ/mol)

A) F-43m, 147.6 Å³ per formula unit, relative energy 50.2 kJ/mol
   Zn: 4 O at 1.97 Å
   Fe: 6 O at 2.01 Å
   Ni: 4 O at 1.96 Å
   O: 0 to 1 Ni at 1.96 Å, 3 Fe at 2.01 Å, 0 to 1 Zn at 1.97 Å

B) R3m, 145.8 Å³ per formula unit, relative energy 0.0 kJ/mol
   Zn: 4 O at 1.95 Å
   Fe: 4 to 6 O at 1.90–2.06 Å
   Ni: 6 O at 2.03–2.07 Å
   O: 0 to 1 Zn at 1.95 Å, 2 to 4 Fe at 1.90–2.06 Å, 0 to 1 Ni at 2.03–2.07 Å

C) Cm, 145.8 Å³ per formula unit, relative energy 2.3 kJ/mol
   Zn: 4 O at 1.92–1.98 Å
   Fe: 4 to 6 O at 1.89–2.09 Å
   Ni: 6 O at 2.01–2.09 Å
   O: 1 to 4 Fe at 1.89–2.09 Å, 0 to 2 Ni at 2.01–2.09 Å, 0 to 1 Zn at 1.92–1.98 Å

* * *

Polymorphs of Mg14NiZn (±10 kJ/mol)

A) P-6m2, 330.7 Å³ per formula unit, relative energy 6.8 kJ/mol; a = 6.212 Å, c = 9.895 Å
   Mg: 10 to 12 Mg at 2.99–3.23 Å, 0 to 2 Zn at 3.08–3.11 Å, 0 to 2 Ni at 2.95–3.11 Å
   Zn: 12 Mg at 3.08–3.11 Å
   Ni: 12 Mg at 2.95–3.11 Å

B) Amm2, 333.8 Å³ per formula unit, relative energy 0.0 kJ/mol; a = 9.874 Å, b = 6.316 Å, c = 10.706 Å
   Mg: 8 to 12 Mg at 2.95–3.32 Å, 0 to 1 Ni at 2.78–2.93 Å, 0 to 1 Zn at 2.83–3.06 Å
   Zn: 8 Mg at 2.83–3.06 Å
   Ni: 8 Mg at 2.78–2.93 Å

* * *

Polymorphs of MgZn2Ni4O8 (±7 meV/atom)

1) P1, 148.8 Å³ per formula unit, energy above the lowest 69 meV/atom
   Mg: 5 O at 1.97–2.10 Å
   Zn: 4 to 5 O at 1.98–2.21 Å
   Ni: 5 to 6 O at 1.84–2.26 Å
   O: 1 to 4 Ni at 1.84–2.26 Å, 0 to 2 Mg at 1.97–2.10 Å, 0 to 2 Zn at 1.98–2.21 Å
2) C2/m, 146.3 Å³ per formula unit, energy above the lowest 0 meV/atom
   Mg: 6 O at 2.04–2.10 Å
   Zn: 4 O at 1.86–2.05 Å
   Ni: 6 O at 1.84–2.16 Å
   O: 3 Ni at 1.84–2.16 Å, 1 Zn at 1.86–2.05 Å, 0 to 1 Mg at 2.04–2.10 Å
3) P1, 154.1 Å³ per formula unit, energy above the lowest 72 meV/atom
   Mg: 6 O at 2.02–2.36 Å
   Zn: 4 to 5 O at 1.95–2.07 Å
   Ni: 4 to 6 O at 1.81–2.26 Å
   O: 1 to 3 Ni at 1.81–2.26 Å, 0 to 2 Zn at 1.95–2.07 Å, 0 to 2 Mg at 2.02–2.36 Å
4) P1, 144.1 Å³ per formula unit, energy above the lowest 27 meV/atom
   Mg: 6 O at 2.05–2.09 Å
   Zn: 5 to 6 O at 1.95–2.26 Å
   Ni: 6 O at 1.88–2.30 Å
   O: 2 to 4 Ni at 1.88–2.30 Å, 0 to 1 Mg at 2.05–2.09 Å, 1 to 2 Zn at 1.95–2.26 Å
5) Cm, 147.0 Å³ per formula unit, energy above the lowest 35 meV/atom
   Mg: 6 O at 2.00–2.08 Å
   Zn: 4 to 6 O at 1.86–2.20 Å
   Ni: 4 to 6 O at 1.85–2.17 Å
   O: 2 to 4 Ni at 1.85–2.17 Å, 0 to 1 Mg at 2.00–2.08 Å, 0 to 2 Zn at 1.86–2.20 Å
6) P1, 154.6 Å³ per formula unit, energy above the lowest 109 meV/atom
   Mg: 4 O at 1.87–2.02 Å
   Zn: 4 O at 1.87–2.26 Å
   Ni: 5 to 6 O at 1.84–2.26 Å
   O: 2 to 3 Ni at 1.84–2.26 Å, 1 Zn at 1.87–2.26 Å, 0 to 1 Mg at 1.87–2.02 Å
7) Cm, 147.2 Å³ per formula unit, energy above the lowest 50 meV/atom
   Mg: 6 O at 2.01–2.11 Å
   Zn: 4 to 6 O at 1.85–2.12 Å
   Ni: 4 to 6 O at 1.84–2.17 Å
   O: 2 to 4 Ni at 1.84–2.17 Å, 0 to 2 Zn at 1.85–2.12 Å, 0 to 1 Mg at 2.01–2.11 Å
8) P1, 152.1 Å³ per formula unit, energy above the lowest 53 meV/atom
   Mg: 5 O at 2.01–2.20 Å
   Zn: 4 to 5 O at 1.90–2.23 Å
   Ni: 4 to 6 O at 1.85–2.23 Å
   O: 1 to 3 Ni at 1.85–2.23 Å, 0 to 2 Zn at 1.90–2.23 Å, 0 to 2 Mg at 2.01–2.20 Å